# Crystal structures (calculated, machine-learned potential, ±0.05 eV/atom)

### KICl4
Space group P2_1/c (No. 14), 24 atoms in the conventional cell
Cell: a = 4.532 Å, b = 13.315 Å, c = 13.159 Å, β = 105.15 °
K ×4 at 0.8326 0.3461 0.0796; neighbours 7 Cl at 3.12–3.24 Å
I ×4 at 0.6950 0.0631 0.1966; neighbours 4 Cl at 2.41–2.64 Å
Cl ×4 at 0.7538 0.1119 0.0263; neighbours 1 I at 2.41 Å, 1 K at 3.20 Å
Cl ×4 at 0.4408 0.2304 0.2111; neighbours 1 I at 2.54 Å, 2 K at 3.18–3.24 Å
Cl ×4 at 0.9603 0.9051 0.1833; neighbours 1 I at 2.45 Å, 1 K at 3.12 Å
Cl ×4 at 0.6423 0.0108 0.3841; neighbours 1 I at 2.64 Å, 3 K at 3.14–3.19 Å
Volume 191.6 Å³ per formula unit, formation energy -0.914 eV/atom

### Na3P6N11
Space group P4_132 (No. 213), 80 atoms in the conventional cell
Cell: a = 10.083 Å
Na ×8 at 0.0295 0.0295 0.0295; neighbours 6 N at 2.45–2.72 Å
Na ×4 at 0.3750 0.3750 0.3750; neighbours 2 N at 2.82 Å
P ×24 at 0.4372 0.5147 0.6742; neighbours 4 N at 1.59–1.73 Å
N ×8 at 0.2135 0.2135 0.2135; neighbours 3 P at 1.73 Å, 1 Na at 2.82 Å
N ×24 at 0.3803 0.2857 0.0211; neighbours 2 P at 1.59 Å, 2 Na at 2.45–2.72 Å
N ×12 at 0.9628 0.3750 0.7872; neighbours 2 P at 1.61 Å
Volume 256.2 Å³ per formula unit, formation energy -0.617 eV/atom

### MgPm2S4
Space group Fd-3m (No. 227), 56 atoms in the conventional cell, origin choice 2
Cell: a = 11.291 Å
Pm ×16 at 0.2500 0.5000 0.7500; neighbours 6 S at 2.79 Å
Mg ×8 at 0.8750 0.3750 0.8750; neighbours 4 S at 2.50 Å
S ×32 at 0.2529 0.2529 0.7529; neighbours 1 Mg at 2.50 Å, 3 Pm at 2.79 Å
Volume 179.9 Å³ per formula unit, formation energy -2.147 eV/atom
Same arrangement of atoms: HgY2O4, CuZr2S4, CdLu2S4, Cr2AgTe4

### SrCaYNbO6
Space group F-43m (No. 216), 40 atoms in the conventional cell
Cell: a = 8.273 Å
Sr ×4 at 0.7500 0.2500 0.7500; neighbours 12 O at 2.93 Å
Ca ×4 at 0.7500 0.2500 0.2500; neighbours 12 O at 2.93 Å
Y ×4 at 0.0000 0.0000 0.0000; neighbours 6 O at 2.17 Å
Nb ×4 at 0.0000 0.0000 0.5000; neighbours 6 O at 1.96 Å
O ×24 at 0.2373 0.5000 0.0000; neighbours 1 Nb at 1.96 Å, 1 Y at 2.17 Å, 2 Ca at 2.93 Å, 2 Sr at 2.93 Å
Volume 141.6 Å³ per formula unit, formation energy -3.292 eV/atom
Same arrangement of atoms: BaSrYBiO6, BaNiCeEuO6, PrEuCrZrO6, BaEuYVO6

### Mg6CuVO8
Space group P4/mmm (No. 123), 16 atoms in the conventional cell
Cell: a = 4.168 Å, c = 8.567 Å
Mg ×1 at 0.0000 0.0000 0.5000; neighbours 6 O at 2.03–2.08 Å
Mg ×1 at 0.5000 0.5000 0.5000; neighbours 6 O at 2.08–2.17 Å
Mg ×4 at 0.0000 0.5000 0.2523; neighbours 6 O at 2.08–2.16 Å
V ×1 at 0.5000 0.5000 0.0000; neighbours 6 O at 2.08–2.11 Å
Cu ×1 at 0.0000 0.0000 0.0000; neighbours 6 O at 2.08–2.25 Å
O ×2 at 0.0000 0.0000 0.2630; neighbours 5 Mg at 2.03–2.09 Å, 1 Cu at 2.25 Å
O ×2 at 0.5000 0.5000 0.2462; neighbours 5 Mg at 2.08–2.17 Å, 1 V at 2.11 Å
O ×2 at 0.0000 0.5000 0.0000; neighbours 2 V at 2.08 Å, 2 Cu at 2.08 Å, 2 Mg at 2.16 Å
O ×2 at 0.0000 0.5000 0.5000; neighbours 6 Mg at 2.08–2.12 Å
Volume 148.8 Å³ per formula unit, formation energy -2.707 eV/atom
Same arrangement of atoms: Mg6CoNiO8, RbMg6MnO8, Mg6CdMnO8, Mg6YNbO8

### V5Si3
Space group P6_3/mcm (No. 193), 16 atoms in the conventional cell
Cell: a = 7.103 Å, c = 4.831 Å
V ×6 at 0.7560 0.0000 0.7500; neighbours 5 Si at 2.46–2.65 Å, 10 V at 2.97–3.00 Å
V ×4 at 0.6667 0.3333 0.0000; neighbours 8 V at 2.42–3.00 Å, 6 Si at 2.49 Å
Si ×6 at 0.6039 0.0000 0.2500; neighbours 9 V at 2.46–2.65 Å
Volume 105.5 Å³ per formula unit, formation energy -0.525 eV/atom
Same arrangement of atoms: Lu5Sn3, Ti5Si3, Lu5In3, V5Ge3